Crystal structures (computed, machine-learned potential, ±5 kJ/mol per atom)

### SrCaMnTiO6
Space group P1 (No. 1), 40 atoms in the conventional cell
Cell: a = 7.597 Å, b = 7.605 Å, c = 7.611 Å, α = 90.07 °, β = 90.04 °, γ = 90.02 °
Sr ×1 at 0.2473 0.2472 0.2377; neighbours 12 O at 2.51–3.09 Å
Sr ×1 at 0.2483 0.2473 0.7421; neighbours 12 O at 2.52–3.04 Å
Sr ×1 at 0.2466 0.7526 0.7546; neighbours 12 O at 2.50–2.99 Å
Sr ×1 at 0.7521 0.7522 0.2586; neighbours 12 O at 2.52–3.04 Å
Ca ×1 at 0.7536 0.2465 0.2389; neighbours 11 O at 2.40–3.07 Å
Ca ×1 at 0.7566 0.2453 0.7516; neighbours 12 O at 2.37–2.97 Å
Ca ×1 at 0.2459 0.7529 0.2494; neighbours 12 O at 2.37–3.03 Å
Ca ×1 at 0.7530 0.7549 0.7686; neighbours 12 O at 2.43–3.14 Å
Ti ×1 at 0.5037 0.9990 0.5012; neighbours 6 O at 1.92–1.98 Å
Ti ×1 at 0.9970 0.4989 0.5012; neighbours 6 O at 1.91–1.97 Å
Ti ×1 at 0.5025 0.4992 0.9993; neighbours 6 O at 1.90–1.98 Å
Ti ×1 at 0.5027 0.5001 0.5000; neighbours 6 O at 1.93–1.95 Å
Mn ×1 at 0.9989 0.9996 0.0009; neighbours 6 O at 1.90 Å
Mn ×1 at 0.9987 0.9986 0.5001; neighbours 6 O at 1.88–1.93 Å
Mn ×1 at 0.5025 0.0004 0.0007; neighbours 6 O at 1.88–1.95 Å
Mn ×1 at 0.9989 0.4990 0.0003; neighbours 6 O at 1.88–1.93 Å
O ×1 at 0.0221 0.2493 0.9843; neighbours 2 Mn at 1.91 Å, 2 Sr at 2.52–2.58 Å, 2 Ca at 2.68–2.81 Å
O ×1 at 0.9619 0.2463 0.5136; neighbours 1 Mn at 1.91 Å, 1 Ti at 1.94 Å, 2 Ca at 2.39–2.62 Å, 2 Sr at 2.78–3.02 Å
O ×1 at 0.4786 0.2460 0.9798; neighbours 1 Mn at 1.88 Å, 1 Ti at 1.94 Å, 2 Sr at 2.52–2.64 Å, 2 Ca at 2.73–2.87 Å
O ×1 at 0.5364 0.2494 0.5235; neighbours 2 Ti at 1.93 Å, 2 Ca at 2.41–2.72 Å, 2 Sr at 2.75–3.09 Å
O ×1 at 0.9706 0.7510 0.0092; neighbours 2 Mn at 1.90–1.93 Å, 2 Ca at 2.47–2.78 Å, 2 Sr at 2.52–2.86 Å
O ×1 at 0.0340 0.7547 0.4780; neighbours 1 Mn at 1.88 Å, 1 Ti at 1.97 Å, 2 Ca at 2.37–3.08 Å, 2 Sr at 2.65–2.72 Å
O ×1 at 0.5244 0.7542 0.0173; neighbours 1 Mn at 1.88 Å, 1 Ti at 1.95 Å, 2 Sr at 2.52–2.91 Å, 2 Ca at 2.57–2.76 Å
O ×1 at 0.4667 0.7510 0.4700; neighbours 2 Ti at 1.92–1.94 Å, 2 Ca at 2.37–3.14 Å, 2 Sr at 2.70–2.74 Å
O ×1 at 0.2481 0.9721 0.0262; neighbours 2 Mn at 1.91–1.95 Å, 1 Ca at 2.38 Å, 3 Sr at 2.64–3.01 Å
O ×1 at 0.2457 0.0294 0.4845; neighbours 1 Mn at 1.89 Å, 1 Ti at 1.98 Å, 3 Sr at 2.51–2.94 Å, 1 Ca at 2.76 Å
O ×1 at 0.7499 0.0286 0.9749; neighbours 2 Mn at 1.90 Å, 3 Ca at 2.37–2.61 Å, 1 Sr at 3.02 Å
O ×1 at 0.7540 0.9619 0.5239; neighbours 1 Mn at 1.89 Å, 1 Ti at 1.93 Å, 3 Ca at 2.44–3.07 Å, 1 Sr at 2.57 Å
O ×1 at 0.2456 0.5250 0.0306; neighbours 1 Mn at 1.90 Å, 1 Ti at 1.98 Å, 1 Ca at 2.40 Å, 3 Sr at 2.64–3.04 Å
O ×1 at 0.2490 0.4715 0.4790; neighbours 2 Ti at 1.93 Å, 3 Sr at 2.51–2.99 Å, 1 Ca at 2.76 Å
O ×1 at 0.7543 0.4764 0.9692; neighbours 1 Mn at 1.88 Å, 1 Ti at 1.93 Å, 3 Ca at 2.41–2.70 Å, 1 Sr at 3.04 Å
O ×1 at 0.7508 0.5416 0.5312; neighbours 2 Ti at 1.91 Å, 2 Ca at 2.43–2.81 Å, 1 Sr at 2.62 Å
O ×1 at 0.9728 0.0194 0.2488; neighbours 2 Mn at 1.90–1.93 Å, 2 Ca at 2.40–2.90 Å, 2 Sr at 2.64–2.71 Å
O ×1 at 0.0149 0.9867 0.7503; neighbours 2 Mn at 1.91 Å, 2 Sr at 2.50–2.66 Å, 2 Ca at 2.66–2.78 Å
O ×1 at 0.5243 0.0254 0.2460; neighbours 1 Mn at 1.88 Å, 1 Ti at 1.96 Å, 2 Ca at 2.42–2.96 Å, 2 Sr at 2.70 Å
O ×1 at 0.4861 0.9790 0.7541; neighbours 1 Mn at 1.89 Å, 1 Ti at 1.94 Å, 2 Sr at 2.50–2.73 Å, 2 Ca at 2.65–2.88 Å
O ×1 at 0.9694 0.4830 0.2458; neighbours 1 Mn at 1.89 Å, 1 Ti at 1.96 Å, 2 Ca at 2.43–2.94 Å, 2 Sr at 2.63–2.77 Å
O ×1 at 0.0224 0.5105 0.7538; neighbours 1 Mn at 1.89 Å, 1 Ti at 1.93 Å, 2 Sr at 2.51–2.64 Å, 2 Ca at 2.77–2.85 Å
O ×1 at 0.5321 0.4749 0.2495; neighbours 2 Ti at 1.93 Å, 2 Ca at 2.42–3.03 Å, 2 Sr at 2.69–2.77 Å
O ×1 at 0.4775 0.5191 0.7511; neighbours 2 Ti at 1.90–1.93 Å, 2 Sr at 2.50–2.70 Å, 2 Ca at 2.76–2.97 Å
Volume 109.9 Å³ per formula unit, formation energy -2887 kJ/mol

### Li5Co2Cu3O10
Space group P-1 (No. 2), 20 atoms in the conventional cell
Cell: a = 4.934 Å, b = 5.176 Å, c = 7.415 Å, α = 105.27 °, β = 102.40 °, γ = 103.78 °
Li ×2 at 0.2075 0.9066 0.4019; neighbours 6 O at 2.00–2.34 Å
Li ×2 at 0.3919 0.2805 0.7859; neighbours 6 O at 2.01–2.15 Å
Li ×1 at 0.5000 0.5000 0.5000; neighbours 6 O at 1.97–2.16 Å
Co ×2 at 0.1032 0.6755 0.6930; neighbours 6 O at 1.83–1.91 Å
Cu ×1 at 0.0000 0.5000 0.0000; neighbours 4 O at 1.84–1.87 Å
Cu ×2 at 0.6961 0.8937 0.9012; neighbours 6 O at 1.91–2.37 Å
O ×2 at 0.0600 0.0228 0.8340; neighbours 1 Co at 1.91 Å, 2 Cu at 1.94–1.98 Å, 2 Li at 2.01–2.12 Å
O ×2 at 0.3288 0.6578 0.9311; neighbours 3 Cu at 1.87–2.37 Å, 1 Co at 1.91 Å, 2 Li at 2.10–2.15 Å
O ×2 at 0.1307 0.3330 0.5467; neighbours 2 Co at 1.87 Å, 4 Li at 1.97–2.34 Å
O ×2 at 0.2138 0.5217 0.2434; neighbours 2 Cu at 1.84–2.33 Å, 1 Co at 1.88 Å, 3 Li at 2.04–2.16 Å
O ×2 at 0.4399 0.8758 0.6613; neighbours 1 Co at 1.83 Å, 1 Cu at 1.91 Å, 4 Li at 2.05–2.15 Å
Volume 169.4 Å³ per formula unit, formation energy -2717 kJ/mol

### Sr2LaTa3O11
Space group Immm (No. 71), 34 atoms in the conventional cell
Cell: a = 3.946 Å, b = 5.676 Å, c = 21.471 Å
Sr ×4 at 0.5000 0.0000 0.7030; neighbours 8 O at 2.47–3.34 Å
La ×2 at 0.0000 0.0000 0.0000; neighbours 12 O at 2.59–2.84 Å
Ta ×4 at 0.0000 0.5000 0.6361; neighbours 6 O at 1.86–2.12 Å
Ta ×2 at 0.5000 0.5000 0.0000; neighbours 6 O at 1.97 Å
O ×8 at 0.0000 0.2640 0.5596; neighbours 2 Ta at 1.97–2.12 Å, 2 La at 2.71 Å
O ×8 at 0.5000 0.7614 0.8047; neighbours 1 Ta at 1.86 Å, 3 Sr at 2.47–2.57 Å
O ×2 at 0.5000 0.0000 0.5000; neighbours 2 Ta at 1.97 Å, 2 La at 2.84 Å
O ×4 at 0.5000 0.5000 0.6207; neighbours 2 Ta at 2.00 Å, 1 La at 2.59 Å, 2 Sr at 3.34 Å
Volume 240.4 Å³ per formula unit, formation energy -5566 kJ/mol

### Cs2AgTaI6
Space group Fm-3m (No. 225), 40 atoms in the conventional cell
Cell: a = 11.591 Å
Cs ×8 at 0.7500 0.7500 0.7500; neighbours 12 I at 4.10 Å
Ta ×4 at 0.0000 0.0000 0.0000; neighbours 6 I at 2.82 Å
Ag ×4 at 0.0000 0.5000 0.0000; neighbours 6 I at 2.97 Å
I ×24 at 0.0000 0.0000 0.7564; neighbours 1 Ta at 2.82 Å, 1 Ag at 2.97 Å, 4 Cs at 4.10 Å
Volume 389.4 Å³ per formula unit, formation energy -872 kJ/mol

### GdCu4In
Space group F-43m (No. 216), 24 atoms in the conventional cell
Cell: a = 7.209 Å
Gd ×4 at 0.5000 0.5000 0.5000; neighbours 12 Cu at 2.99 Å, 4 In at 3.12 Å
In ×4 at 0.2500 0.2500 0.2500; neighbours 12 Cu at 2.99 Å, 4 Gd at 3.12 Å
Cu ×16 at 0.8755 0.3755 0.3755; neighbours 6 Cu at 2.54–2.56 Å, 3 In at 2.99 Å, 3 Gd at 2.99 Å
Volume 93.7 Å³ per formula unit, formation energy -176 kJ/mol

### Na2ScNb3Si2P4O24
Space group P1 (No. 1), 108 atoms in the conventional cell
Cell: a = 8.711 Å, b = 8.712 Å, c = 22.159 Å, α = 89.84 °, β = 89.99 °, γ = 60.01 °
Na: neighbours 6 O at 2.31–2.63 Å
Sc: neighbours 6 O at 1.96–2.14 Å
Nb: neighbours 6 O at 1.86–2.08 Å
Si: neighbours 4 O at 1.56–1.66 Å
P: neighbours 4 O at 1.49–1.58 Å
O: neighbours 0 to 1 P at 1.49–1.58 Å, 0 to 1 Sc at 1.96–2.14 Å, 0 to 1 Nb at 1.86–2.08 Å, 0 to 1 Si at 1.56–1.66 Å, 0 to 1 Na at 2.31–2.63 Å
Volume 485.5 Å³ per formula unit, formation energy -9925 kJ/mol

### CeSb2
Space group Cmce (No. 64), 24 atoms in the conventional cell
Cell: a = 6.227 Å, b = 6.113 Å, c = 17.985 Å
Ce ×8 at 0.5000 0.3627 0.8894; neighbours 9 Sb at 3.15–3.44 Å, 5 Ce at 4.32–4.36 Å
Sb ×8 at 0.5000 0.3655 0.5642; neighbours 1 Sb at 2.84 Å, 5 Ce at 3.15–3.44 Å
Sb ×8 at 0.7500 0.6257 0.7500; neighbours 4 Sb at 3.06–3.11 Å, 4 Ce at 3.29–3.36 Å
Volume 85.6 Å³ per formula unit, formation energy -294 kJ/mol

### W11O12
Space group Cm (No. 8), 46 atoms in the conventional cell
Cell: a = 23.200 Å, b = 5.424 Å, c = 4.322 Å, β = 90.97 °
W ×2 at 0.2271 0.0000 0.4711; neighbours 3 O at 2.07–2.40 Å, 4 W at 2.31–2.89 Å
W ×2 at 0.2705 0.5000 0.4752; neighbours 3 O at 2.08–2.28 Å, 4 W at 2.29–2.89 Å
W ×2 at 0.1320 0.0000 0.1285; neighbours 4 O at 2.15–2.18 Å, 4 W at 2.64–2.88 Å
W ×2 at 0.3584 0.5000 0.1284; neighbours 4 O at 2.09–2.33 Å, 3 W at 2.55–2.63 Å
W ×2 at 0.1970 0.5000 0.1134; neighbours 3 O at 2.09–2.24 Å, 1 W at 2.29 Å
W ×2 at 0.3016 0.0000 0.1239; neighbours 3 O at 2.15–2.23 Å, 1 W at 2.31 Å
W ×4 at 0.0678 0.7291 0.4975; neighbours 6 O at 1.99–2.19 Å, 3 W at 2.49–2.65 Å
W ×4 at 0.4310 0.7280 0.5043; neighbours 6 O at 2.02–2.20 Å, 3 W at 2.47–2.81 Å
W ×2 at 0.0077 0.0000 0.0975; neighbours 6 O at 1.95–2.37 Å, 5 W at 2.65–2.88 Å
O ×2 at 0.1284 0.0000 0.6249; neighbours 5 W at 2.10–2.40 Å
O ×2 at 0.3641 0.5000 0.6454; neighbours 5 W at 2.08–2.28 Å
O ×2 at 0.0054 0.0000 0.6463; neighbours 6 W at 1.95–2.37 Å
O ×4 at 0.2493 0.7524 0.8181; neighbours 4 W at 2.07–2.24 Å
O ×4 at 0.0662 0.7329 0.9912; neighbours 4 W at 2.04–2.19 Å
O ×4 at 0.4387 0.7385 0.0089; neighbours 4 W at 2.09–2.33 Å
O ×2 at 0.1345 0.5000 0.4573; neighbours 3 W at 1.99–2.09 Å
O ×2 at 0.3722 0.0000 0.4523; neighbours 3 W at 2.02–2.15 Å
O ×2 at 0.4949 0.0000 0.4957; neighbours 4 W at 2.09 Å
Volume 271.9 Å³ per formula unit, formation energy -2021 kJ/mol

* * *

Crystal structures (±0.05 eV/atom)

Ti2MnOs
Space group Fm-3m (No. 225), 16 atoms in the conventional cell
Cell: a = 6.087 Å
Ti ×8 at 0.2500 0.2500 0.2500; neighbours 4 Os at 2.64 Å, 4 Mn at 2.64 Å, 6 Ti at 3.04 Å
Mn ×4 at 0.0000 0.5000 0.0000; neighbours 8 Ti at 2.64 Å, 6 Os at 3.04 Å
Os ×4 at 0.0000 0.0000 0.0000; neighbours 8 Ti at 2.64 Å, 6 Mn at 3.04 Å
Volume 56.4 Å³ per formula unit, formation energy −0.445 eV/atom

BaMo2TeO9
Space group P2_1 (No. 4), 26 atoms in the conventional cell
Cell: a = 5.503 Å, b = 7.430 Å, c = 8.791 Å, β = 91.11 °
Ba ×2 at 0.2254 0.7549 0.4330; neighbours 12 O at 2.72–3.56 Å
Te ×2 at 0.8790 0.9857 0.0748; neighbours 4 O at 1.86–2.33 Å
Mo ×2 at 0.7105 0.5479 0.1745; neighbours 6 O at 1.72–2.19 Å
Mo ×2 at 0.2748 0.2249 0.2726; neighbours 6 O at 1.73–2.22 Å
O ×2 at 0.7871 0.5337 0.3675; neighbours 1 Mo at 1.74 Å, 3 Ba at 2.72–3.56 Å
O ×2 at 0.4814 0.7058 0.1675; neighbours 1 Mo at 1.72 Å, 1 Ba at 2.77 Å
O ×2 at 0.5322 0.3445 0.1402; neighbours 2 Mo at 1.82–2.05 Å
O ×2 at 0.2839 0.3831 0.4184; neighbours 1 Mo at 1.74 Å, 3 Ba at 2.78–3.26 Å
O ×2 at 0.7928 0.5695 0.9400; neighbours 1 Te at 1.92 Å, 2 Mo at 2.13–2.22 Å
O ×2 at 0.0376 0.2688 0.8319; neighbours 1 Te at 1.86 Å, 1 Mo at 2.15 Å, 1 Ba at 2.72 Å
O ×2 at 0.0513 0.4074 0.1309; neighbours 1 Te at 1.94 Å, 2 Mo at 2.19 Å
O ×2 at 0.0062 0.6068 0.6899; neighbours 1 Mo at 1.81 Å, 1 Te at 2.33 Å, 2 Ba at 2.81–3.09 Å
O ×2 at 0.5144 0.5668 0.6645; neighbours 1 Mo at 1.73 Å, 2 Ba at 2.86–2.92 Å
Volume 179.7 Å³ per formula unit, formation energy −2.126 eV/atom